# Relaxed crystal structure (calculated, from a machine-learned potential, ±3 kJ/mol per atom)

### Rb2HgSbBr6
Space group Fm-3m (No. 225), 40 atoms in the conventional cell
Cell: a = 11.230 Å
Rb ×8 at 0.2500 0.2500 0.7500
Hg ×4 at 0.0000 0.0000 0.5000
Sb ×4 at 0.0000 0.0000 0.0000
Br ×24 at 0.2463 0.0000 0.0000
Volume 354.1 Å³ per formula unit, formation energy -1046 kJ/mol

---

# Relaxed crystal structures (±0.05 eV per atom)

TmCl3O12
Space group R3c (No. 161), 96 atoms in the conventional cell
Cell: a = 8.068 Å, c = 24.111 Å
Tm ×6 at 0.0000 0.0000 0.0589; neighbours 9 O at 2.31–2.41 Å, 6 Cl at 3.00–3.62 Å
Cl ×18 at 0.0238 0.7007 0.1668; neighbours 4 O at 1.40–1.46 Å, 2 Tm at 3.00–3.62 Å
O ×18 at 0.8088 0.2391 0.3207; neighbours 1 Cl at 1.46 Å, 1 Tm at 2.39 Å
O ×18 at 0.0847 0.8424 0.1230; neighbours 1 Cl at 1.45 Å, 1 Tm at 2.31 Å
O ×18 at 0.7782 0.1750 0.1735; neighbours 1 Cl at 1.40 Å
O ×18 at 0.1251 0.7987 0.2172; neighbours 1 Cl at 1.46 Å, 1 Tm at 2.41 Å
Volume 226.5 Å³ per formula unit, formation energy -9.41 eV per formula unit
Same arrangement of atoms: CeCl3O12, HoCl3O12, SmCl3O12, LaCl3O12

Al2Mo2O7
Space group P1 (No. 1), 22 atoms in the conventional cell
Cell: a = 6.516 Å, b = 6.568 Å, c = 6.589 Å, α = 64.18 °, β = 65.96 °, γ = 68.07 °
Al ×1 at 0.4636 0.0245 0.4992; neighbours 5 O at 1.82–1.90 Å
Al ×1 at 0.9158 0.0500 0.5322; neighbours 6 O at 1.83–2.22 Å
Al ×1 at 0.5428 0.9175 0.1145; neighbours 5 O at 1.72–2.02 Å
Al ×1 at 0.4846 0.4832 0.4859; neighbours 5 O at 1.78–2.00 Å
Mo ×1 at 0.0009 0.5792 0.9916; neighbours 5 O at 1.94–2.21 Å, 2 Mo at 2.52–2.76 Å
Mo ×1 at 0.4387 0.5085 0.0100; neighbours 6 O at 1.91–2.24 Å, 2 Mo at 2.69–2.76 Å
Mo ×1 at 0.9270 0.5973 0.4615; neighbours 6 O at 1.83–2.29 Å
Mo ×1 at 0.1162 0.9142 0.9715; neighbours 5 O at 1.90–2.05 Å, 2 Mo at 2.52–2.69 Å
O ×1 at 0.5647 0.7524 0.4154; neighbours 3 Al at 1.84–1.90 Å, 1 Mo at 2.29 Å
O ×1 at 0.6079 0.1791 0.5537; neighbours 3 Al at 1.78–1.83 Å
O ×1 at 0.4997 0.1797 0.1859; neighbours 2 Al at 1.82–1.87 Å, 1 Mo at 1.93 Å
O ×1 at 0.9535 0.3722 0.3236; neighbours 2 Mo at 1.97 Å, 1 Al at 2.00 Å
O ×1 at 0.2628 0.0115 0.0991; neighbours 1 Al at 1.72 Å, 1 Mo at 1.90 Å
O ×1 at 0.1514 0.0582 0.6197; neighbours 2 Al at 1.82–1.87 Å, 1 Mo at 2.03 Å
O ×1 at 0.6294 0.5805 0.1361; neighbours 2 Al at 2.00–2.02 Å, 2 Mo at 2.02–2.21 Å
O ×1 at 0.7431 0.4332 0.7354; neighbours 2 Mo at 1.83–2.14 Å
O ×1 at 0.9621 0.7211 0.6610; neighbours 1 Al at 1.90 Å, 2 Mo at 1.94–2.04 Å
O ×1 at 0.3096 0.4700 0.8030; neighbours 1 Al at 1.91 Å, 2 Mo at 1.94–2.01 Å
O ×1 at 0.9024 0.9284 0.2978; neighbours 2 Mo at 1.94–2.05 Å, 1 Al at 2.07 Å
O ×1 at 0.4476 0.8181 0.7967; neighbours 1 Al at 1.82 Å, 2 Mo at 1.91–1.99 Å
O ×1 at 0.2524 0.4977 0.3836; neighbours 1 Al at 1.85 Å, 2 Mo at 1.89–2.24 Å
O ×1 at 0.8238 0.9233 0.9225; neighbours 2 Al at 1.75–2.22 Å, 2 Mo at 2.03–2.06 Å
Volume 112.6 Å³ per formula unit, formation energy -26.17 eV per formula unit

VB
Space group Cmcm (No. 63), 8 atoms in the conventional cell
Cell: a = 3.037 Å, b = 8.030 Å, c = 2.963 Å
V ×4 at 0.5000 0.3524 0.2500; neighbours 7 B at 2.23–2.33 Å, 10 V at 2.68–3.04 Å
B ×4 at 0.5000 0.0625 0.2500; neighbours 2 B at 1.79 Å, 7 V at 2.23–2.33 Å
Volume 18.1 Å³ per formula unit, formation energy -1.66 eV per formula unit

Na3CuCPO7
Space group P2_1/m (No. 11), 26 atoms in the conventional cell
Cell: a = 5.115 Å, b = 6.415 Å, c = 8.963 Å, β = 91.17 °
Na ×4 at 0.2560 0.5001 0.2606; neighbours 7 O at 2.23–2.72 Å
Na ×2 at 0.2772 0.7500 0.9106; neighbours 6 O at 2.29–2.76 Å
Cu ×2 at 0.2732 0.2500 0.6431; neighbours 5 O at 1.94–2.22 Å
P ×2 at 0.1828 0.7500 0.5801; neighbours 4 O at 1.51–1.55 Å
C ×2 at 0.2187 0.2500 0.9405; neighbours 3 O at 1.27–1.30 Å
O ×2 at 0.4174 0.2500 0.8525; neighbours 1 C at 1.30 Å, 1 Cu at 2.00 Å, 3 Na at 2.54–2.61 Å
O ×2 at 0.9870 0.2500 0.8864; neighbours 1 C at 1.27 Å, 3 Na at 2.29–2.40 Å
O ×2 at 0.2629 0.2500 0.0820; neighbours 1 C at 1.28 Å, 4 Na at 2.27–2.76 Å
O ×4 at 0.2565 0.9408 0.6776; neighbours 1 P at 1.55 Å, 1 Cu at 2.01 Å, 3 Na at 2.42–2.72 Å
O ×2 at 0.3161 0.7500 0.4310; neighbours 1 P at 1.51 Å, 1 Cu at 2.22 Å, 2 Na at 2.23 Å
O ×2 at 0.1188 0.2500 0.4438; neighbours 1 P at 1.55 Å, 1 Cu at 1.94 Å, 2 Na at 2.41 Å
Volume 147.0 Å³ per formula unit, formation energy -26.80 eV per formula unit

MgErRh2
Space group Fm-3m (No. 225), 16 atoms in the conventional cell
Cell: a = 6.457 Å
Er ×4 at 0.0000 0.0000 0.0000; neighbours 8 Rh at 2.80 Å, 6 Mg at 3.23 Å, 12 Er at 4.57 Å
Mg ×4 at 0.0000 0.5000 0.0000; neighbours 8 Rh at 2.80 Å, 6 Er at 3.23 Å
Rh ×8 at 0.2500 0.2500 0.7500; neighbours 4 Mg at 2.80 Å, 4 Er at 2.80 Å, 6 Rh at 3.23 Å
Volume 67.3 Å³ per formula unit, formation energy -2.88 eV per formula unit
Same arrangement of atoms: ThRh2Cd, PmRh2Sn, TmRh2Pb, LuHfRh2

Li6CoCu3P4O16
Space group Pm (No. 6), 30 atoms in the conventional cell
Cell: a = 5.033 Å, b = 6.199 Å, c = 10.083 Å, β = 91.72 °
Li ×2 at 0.1582 0.2427 0.1518; neighbours 4 O at 1.86–2.14 Å
Li ×2 at 0.3464 0.2432 0.6336; neighbours 4 O at 1.85–2.06 Å
Li ×2 at 0.6684 0.7451 0.3388; neighbours 4 O at 1.86–2.05 Å
Co ×1 at 0.8844 0.0000 0.7216; neighbours 6 O at 2.02–2.25 Å
Cu ×1 at 0.2062 0.5000 0.3747; neighbours 3 O at 1.93–2.19 Å
Cu ×1 at 0.2886 0.5000 0.8339; neighbours 4 O at 1.92–2.08 Å
Cu ×1 at 0.7263 0.0000 0.1037; neighbours 4 O at 1.94–2.33 Å
P ×1 at 0.1438 0.0000 0.4121; neighbours 4 O at 1.51–1.55 Å
P ×1 at 0.3461 0.0000 0.8964; neighbours 4 O at 1.51–1.56 Å
P ×1 at 0.6277 0.5000 0.0872; neighbours 4 O at 1.52–1.55 Å
P ×1 at 0.8341 0.5000 0.5992; neighbours 4 O at 1.54–1.56 Å
O ×1 at 0.1778 0.0000 0.5653; neighbours 1 P at 1.55 Å, 2 Li at 1.85 Å, 1 Co at 2.19 Å
O ×1 at 0.1361 0.5000 0.6397; neighbours 1 P at 1.56 Å, 2 Li at 1.91 Å, 1 Cu at 2.08 Å
O ×2 at 0.2858 0.8025 0.3538; neighbours 1 P at 1.54 Å, 1 Cu at 1.93 Å, 2 Li at 1.97–2.14 Å
O ×2 at 0.2106 0.8062 0.8218; neighbours 1 P at 1.56 Å, 1 Cu at 1.94 Å, 1 Li at 2.06 Å, 1 Co at 2.25 Å
O ×1 at 0.3422 0.5000 0.1349; neighbours 1 P at 1.53 Å, 2 Li at 1.86 Å
O ×1 at 0.2758 0.0000 0.0422; neighbours 1 P at 1.52 Å, 2 Li at 1.97 Å, 1 Cu at 2.33 Å
O ×1 at 0.6173 0.5000 0.9360; neighbours 1 P at 1.52 Å, 1 Cu at 1.92 Å
O ×1 at 0.6431 0.0000 0.8778; neighbours 1 P at 1.51 Å, 1 Co at 2.02 Å, 1 Cu at 2.30 Å
O ×2 at 0.7780 0.3028 0.1470; neighbours 1 P at 1.55 Å, 1 Cu at 1.94 Å, 2 Li at 1.95–2.05 Å
O ×2 at 0.7091 0.7069 0.6534; neighbours 1 P at 1.54 Å, 1 Li at 1.86 Å, 1 Co at 2.13 Å
O ×1 at 0.8517 0.0000 0.3746; neighbours 1 P at 1.51 Å, 2 Li at 1.86 Å
O ×1 at 0.8008 0.5000 0.4469; neighbours 1 P at 1.54 Å, 2 Li at 1.97 Å, 1 Cu at 2.19 Å
Volume 314.5 Å³ per formula unit, formation energy -66.29 eV per formula unit